Crystal structures (calculated, ±0.03 eV/atom)

MgNi4Fe2S8
Space group R-3m (No. 166), 45 atoms in the conventional cell
Cell: a = 6.816 Å, c = 17.849 Å
Mg ×3 at 0.6667 0.3333 0.3333; neighbours 6 S at 2.54 Å
Fe ×6 at 0.0000 0.0000 0.1446; neighbours 4 S at 2.22–2.32 Å
Ni ×3 at 0.3333 0.6667 0.1667; neighbours 6 S at 2.40 Å
Ni ×9 at 0.5000 0.0000 0.0000; neighbours 6 S at 2.28–2.44 Å
S ×6 at 0.0000 0.0000 0.2688; neighbours 1 Fe at 2.22 Å, 3 Ni at 2.28 Å
S ×18 at 0.4931 0.9863 0.2497; neighbours 1 Fe at 2.32 Å, 3 Ni at 2.40–2.44 Å, 1 Mg at 2.54 Å
Volume 239.4 Å³ per formula unit, formation energy -0.522 eV/atom

MgFe2O3
Space group C2/c (No. 15), 24 atoms in the conventional cell
Cell: a = 13.328 Å, b = 3.004 Å, c = 5.990 Å, β = 103.32 °
Mg ×4 at 0.5000 0.4970 0.7500; neighbours 6 O at 2.11 Å
Fe ×8 at 0.3329 0.9977 0.9132; neighbours 6 O at 2.04–2.20 Å
O ×4 at 0.5000 0.0000 0.5000; neighbours 4 Mg at 2.11 Å, 2 Fe at 2.17 Å
O ×8 at 0.3366 0.5341 0.6660; neighbours 5 Fe at 2.04–2.20 Å, 1 Mg at 2.12 Å
Volume 58.3 Å³ per formula unit, formation energy -1.953 eV/atom

Mg2Fe3O8
Space group C2/m (No. 12), 26 atoms in the conventional cell
Cell: a = 10.214 Å, b = 5.613 Å, c = 4.923 Å, β = 111.11 °
Mg ×4 at 0.7267 0.0000 0.1515; neighbours 6 O at 2.03–2.16 Å
Fe ×2 at 0.5000 0.5000 0.0000; neighbours 6 O at 1.98–2.01 Å
Fe ×4 at 0.0000 0.7359 0.5000; neighbours 6 O at 1.83–1.94 Å, 1 Fe at 2.65 Å
O ×4 at 0.8930 0.5000 0.5737; neighbours 2 Fe at 1.83 Å, 1 Mg at 2.13 Å
O ×4 at 0.8926 0.0000 0.5681; neighbours 3 Fe at 1.94–2.01 Å, 1 Mg at 2.14 Å
O ×8 at 0.6138 0.7375 0.8855; neighbours 2 Fe at 1.84–1.98 Å, 2 Mg at 2.03–2.16 Å
Volume 131.6 Å³ per formula unit, formation energy -1.834 eV/atom

MgFe2O5
Space group Cmcm (No. 63), 32 atoms in the conventional cell
Cell: a = 3.715 Å, b = 10.759 Å, c = 10.787 Å
Mg ×4 at 0.5000 0.4008 0.7500; neighbours 6 O at 1.99–2.20 Å
Fe ×8 at 0.0000 0.2346 0.6030; neighbours 5 O at 1.91–1.98 Å
O ×4 at 0.5000 0.1643 0.2500; neighbours 2 Fe at 1.92 Å, 2 Mg at 1.99 Å
O ×8 at 0.0000 0.2063 0.0762; neighbours 3 Fe at 1.96–1.98 Å, 1 Mg at 2.20 Å
O ×8 at 0.0000 0.0755 0.6809; neighbours 1 O at 1.49 Å, 1 Fe at 1.91 Å, 1 Mg at 2.02 Å
Volume 107.8 Å³ per formula unit, formation energy -1.653 eV/atom

MgFeO3
Space group P2_1/c (No. 14), 20 atoms in the conventional cell
Cell: a = 4.942 Å, b = 5.174 Å, c = 8.770 Å, β = 124.19 °
Mg ×4 at 0.2334 0.5663 0.7517; neighbours 7 O at 2.03–2.58 Å
Fe ×2 at 0.5000 0.5000 0.5000; neighbours 6 O at 1.94–2.00 Å
Fe ×2 at 0.0000 0.0000 0.5000; neighbours 6 O at 1.85–1.89 Å
O ×4 at 0.6307 0.0549 0.2584; neighbours 2 Fe at 1.89–2.00 Å, 2 Mg at 2.03–2.09 Å
O ×4 at 0.1103 0.7995 0.9306; neighbours 2 Fe at 1.86–1.96 Å, 2 Mg at 2.07–2.32 Å
O ×4 at 0.7601 0.6873 0.0640; neighbours 2 Fe at 1.85–1.94 Å, 3 Mg at 2.07–2.58 Å
Volume 46.4 Å³ per formula unit, formation energy -1.986 eV/atom

MgFe4O6
Space group R3 (No. 146), 33 atoms in the conventional cell
Cell: a = 5.137 Å, c = 14.597 Å
Mg ×3 at 0.0000 0.0000 0.1999; neighbours 6 O at 2.00–2.25 Å
Fe ×3 at 0.3333 0.6667 0.1520; neighbours 6 O at 1.96–2.18 Å
Fe ×3 at 0.0000 0.0000 0.0103; neighbours 6 O at 2.07–2.15 Å, 1 Fe at 2.47 Å
Fe ×3 at 0.6667 0.3333 0.0039; neighbours 6 O at 2.04–2.16 Å, 1 Fe at 2.49 Å
Fe ×3 at 0.6667 0.3333 0.1746; neighbours 6 O at 2.02–2.05 Å, 2 Fe at 2.47–2.49 Å
O ×9 at 0.6361 0.6433 0.2519; neighbours 1 Mg at 2.00 Å, 4 Fe at 2.02–2.18 Å
O ×9 at 0.6833 0.0111 0.0957; neighbours 4 Fe at 1.96–2.16 Å, 1 Mg at 2.25 Å
Volume 111.2 Å³ per formula unit, formation energy -1.810 eV/atom

MgFe2O4
Space group Fd-3m (No. 227), 56 atoms in the conventional cell, origin choice 2
Cell: a = 8.410 Å
Mg ×8 at 0.1250 0.1250 0.1250; neighbours 4 O at 1.97 Å
Fe ×16 at 0.2500 0.0000 0.7500; neighbours 6 O at 2.02 Å
O ×32 at 0.2398 0.2398 0.7398; neighbours 1 Mg at 1.97 Å, 3 Fe at 2.02 Å
Volume 74.4 Å³ per formula unit, formation energy -2.115 eV/atom

MgFeO2
Space group P-1 (No. 2), 16 atoms in the conventional cell
Cell: a = 3.169 Å, b = 7.992 Å, c = 8.001 Å, α = 101.32 °, β = 100.40 °, γ = 93.97 °
Mg ×2 at 0.4935 0.1277 0.7534; neighbours 4 O at 1.92–2.01 Å
Mg ×2 at 0.9855 0.8157 0.9172; neighbours 5 O at 1.96–2.16 Å
Fe ×2 at 0.6798 0.2934 0.4572; neighbours 3 O at 1.88–1.92 Å
Fe ×2 at 0.2260 0.4704 0.8376; neighbours 5 O at 1.96–2.36 Å
O ×2 at 0.7705 0.7366 0.4169; neighbours 3 Fe at 1.90–2.36 Å, 1 Mg at 2.01 Å
O ×2 at 0.5838 0.3108 0.2225; neighbours 2 Fe at 1.88–1.99 Å, 2 Mg at 2.03–2.11 Å
O ×2 at 0.9785 0.9669 0.1615; neighbours 4 Mg at 1.92–2.09 Å
O ×2 at 0.7605 0.3498 0.9150; neighbours 3 Fe at 1.96–2.20 Å, 2 Mg at 2.01–2.16 Å
Volume 48.6 Å³ per formula unit, formation energy -2.046 eV/atom